Polymorphs of BaZn2Sb2 (calculated, from a machine-learned potential, ±7 meV/atom)

a) I4/mmm, 134.7 Å³ per formula unit, relative energy 43 meV/atom
   Ba: 8 Sb at 3.62 Å, 8 Zn at 4.20 Å, 4 Ba at 4.33 Å
   Zn: 4 Sb at 2.73 Å, 4 Ba at 4.20 Å
   Sb: 4 Zn at 2.73 Å, 4 Ba at 3.62 Å

b) Pnma, 135.8 Å³ per formula unit, relative energy 0 meV/atom
   Ba: 7 Sb at 3.47–3.70 Å, 9 Zn at 3.54–3.99 Å, 2 Ba at 4.48 Å
   Zn: 4 Sb at 2.66–2.75 Å, 4 Ba at 3.54–3.95 Å
   Zn: 4 Sb at 2.65–2.79 Å, 5 Ba at 3.86–3.99 Å
   Sb: 4 Zn at 2.65–2.79 Å, 3 Ba at 3.47 Å
   Sb: 4 Zn at 2.66–2.75 Å, 4 Ba at 3.68–3.70 Å